# Ba2MgCuTeO6 polymorphs (computed, machine-learned potential, ±7 meV/atom)

A) P-1, 180.8 Å³ per formula unit, energy above the lowest 0 meV/atom; a = 5.478 Å, b = 6.210 Å, c = 6.309 Å, α = 112.5 °, β = 104.7 °, γ = 101.6 °
   Ba (0.329, 0.600, 0.762): 7 O at 2.57–3.51 Å
   Mg (0.000, 0.000, 0.500): 6 O at 2.08–2.22 Å
   Cu (0.000, 0.000, 0.000): 2 O at 1.86 Å
   Te (0.500, 0.000, 0.500): 6 O at 2.03–2.12 Å
   O (0.378, 0.178, 0.777): 1 Te at 2.03 Å, 1 Mg at 2.08 Å, 3 Ba at 2.57–3.51 Å
   O (0.838, 0.281, 0.601): 1 Te at 2.03 Å, 1 Mg at 2.08 Å, 2 Ba at 2.67 Å
   O (0.755, 0.857, 0.680): 1 Cu at 1.86 Å, 1 Te at 2.12 Å, 1 Mg at 2.22 Å, 2 Ba at 2.83–2.97 Å
B) Immm, 175.2 Å³ per formula unit, energy above the lowest 107 meV/atom; a = 5.721 Å, b = 5.754 Å, c = 10.640 Å
   Ba (0.500, 0.000, 0.316): 8 O at 2.86–3.14 Å
   Mg (0.000, 0.500, 0.500): 4 O at 1.98 Å
   Cu (0.000, 0.000, 0.000): 4 O at 1.99 Å
   Te (0.500, 0.500, 0.000): 6 O at 2.07–2.09 Å
   O (0.249, 0.260, 0.500): 1 Mg at 1.98 Å, 1 Cu at 1.99 Å, 1 Te at 2.07 Å, 2 Ba at 2.86 Å
   O (0.000, 0.000, 0.303): 1 Te at 2.09 Å, 4 Ba at 2.86–3.14 Å


# Solid-state reactions, energies at 0 K

BaTe + CdCl2 -> BaCl2 + CdTe
Formation energies (kcal/mol): BaTe -96.9; CdCl2 -94.2; BaCl2 -206.8; CdTe -24.5.
ΔE = 1×(-206.8) + 1×(-24.5) − 1×(-96.9) − 1×(-94.2) ≈ -40 ± 3 kcal/mol

Li2Se + K2O -> Li2O + K2Se
Formation energies (kcal/mol): Li2Se -101; K2O -84; Li2O -144; K2Se -89.
ΔE = 1×(-144) + 1×(-89) − 1×(-101) − 1×(-84) = -48 ± 4 kcal/mol

RbI + AgF -> RbF + AgI
Formation energies (kcal/mol): RbI -79.7; AgF -48.8; RbF -133.3; AgI -14.9.
ΔE = 1×(-133.3) + 1×(-14.9) − 1×(-79.7) − 1×(-48.8) ≈ -20 ± 0.7 kcal/mol

3 MgSe + Y2O3 -> 3 MgO + Y2Se3
Formation energies (kcal/mol): MgSe -70.2; Y2O3 -459.8; MgO -144.3; Y2Se3 -253.3.
ΔE = 3×(-144.3) + 1×(-253.3) − 3×(-70.2) − 1×(-459.8) ≈ -16 ± 8 kcal/mol

3 BeTe + 2 GdBr3 -> 3 BeBr2 + Gd2Te3
Formation energies (kcal/mol): BeTe -26; GdBr3 -194; BeBr2 -85; Gd2Te3 -189.
ΔE = 3×(-85) + 1×(-189) − 3×(-26) − 2×(-194) = 22 ± 10 kcal/mol

Al2S3 + Y2O3 -> Al2O3 + Y2S3
Formation energies (kcal/mol): Al2S3 -153; Y2O3 -460; Al2O3 -403; Y2S3 -281.
ΔE = 1×(-403) + 1×(-281) − 1×(-153) − 1×(-460) = -71 ± 5 kcal/mol


BaTe + ZnBr2 -> BaBr2 + ZnTe   -139 ± 14 kJ/mol
Y2Se3 + 2 LuBr3 -> 2 YBr3 + Lu2Se3   -94 ± 40 kJ/mol
2 CsF + BeI2 -> 2 CsI + BeF2   -411 ± 5 kJ/mol
2 Rb2O + ZrS2 -> 2 Rb2S + ZrO2   -649 ± 20 kJ/mol
6 LiF + Lu2O3 -> 3 Li2O + 2 LuF3   467 ± 30 kJ/mol
CaO + ZnCl2 -> CaCl2 + ZnO   -98 ± 8 kJ/mol
MgS + SrO -> MgO + SrS   -153 ± 9 kJ/mol
3 NaBr + ScF3 -> 3 NaF + ScBr3   278 ± 7 kJ/mol
3 CdO + Gd2Te3 -> 3 CdTe + Gd2O3   -586 ± 30 kJ/mol
Mg3N2 + 2 LuF3 -> 3 MgF2 + 2 LuN   -351 ± 40 kJ/mol


# BaTeO3 polymorphs (±0.8 kcal/mol)

1) P2_1/m, 91.4 Å³ per formula unit, energy above the lowest 0.0 kcal/mol
   Ba: 9 O at 2.74–3.25 Å
   Te: 3 O at 1.86 Å
   O: 1 Te at 1.86 Å, 3 Ba at 2.74–3.25 Å

2) Pnma, 92.1 Å³ per formula unit, energy above the lowest 1.0 kcal/mol
   Ba: 8 to 12 O at 2.63–3.64 Å
   Te: 3 O at 1.84–1.87 Å
   O: 1 Te at 1.84–1.87 Å, 2 to 5 Ba at 2.63–3.64 Å